Crystal structures (computed, from a machine-learned potential, ±0.9 kcal/mol per atom)

### U2ClO11
Space group P2_1 (No. 4), 56 atoms in the conventional cell
Cell: a = 9.158 Å, b = 10.122 Å, c = 10.282 Å, β = 98.25 °
U ×2; neighbours 7 O at 1.79–3.25 Å, 1 Cl at 2.79 Å
U ×2; neighbours 7 O at 1.79–3.23 Å, 1 Cl at 2.79 Å
U ×2; neighbours 6 O at 1.81–2.62 Å, 1 Cl at 2.83 Å
U ×2; neighbours 6 O at 1.81–2.62 Å, 1 Cl at 2.83 Å
Cl ×2; neighbours 2 U at 2.79–2.83 Å
Cl ×2; neighbours 2 U at 2.79–2.83 Å
O ×2; neighbours 1 U at 1.79 Å
O ×2; neighbours 1 U at 1.79 Å
O ×2; neighbours 1 U at 1.79 Å
O ×2; neighbours 1 U at 1.80 Å
O ×2; neighbours 1 U at 1.81 Å
O ×2; neighbours 1 U at 1.81 Å
O ×2; neighbours 1 U at 1.81 Å
O ×2; neighbours 1 U at 1.81 Å
O ×2; neighbours 3 U at 2.16–2.28 Å
O ×2; neighbours 3 U at 2.16–2.28 Å
O ×2; neighbours 2 U at 1.91–2.44 Å
O ×2; neighbours 2 U at 1.91–2.44 Å
O ×2; neighbours 1 U at 1.86 Å
O ×2; neighbours 1 U at 1.86 Å
O ×2; neighbours 2 U at 2.62–3.25 Å
O ×2; neighbours 2 U at 2.62–3.23 Å
O ×2; neighbours 1 U at 1.81 Å
O ×2; neighbours 1 U at 1.81 Å
O ×2; neighbours 1 O at 1.20 Å
O ×2; neighbours 1 O at 1.20 Å
O ×2; neighbours 1 O at 1.20 Å
O ×2; neighbours 1 O at 1.20 Å
Volume 235.8 Å³ per formula unit, formation energy −369 kcal/mol

### K2EuSi4O10F
Space group P2_1/m (No. 11), 72 atoms in the conventional cell
Cell: a = 11.609 Å, b = 8.496 Å, c = 11.761 Å, β = 112.83 °
K ×2; neighbours 9 O at 2.79–3.35 Å, 1 F at 2.88 Å
K ×2; neighbours 10 O at 2.78–3.32 Å
K ×2; neighbours 1 F at 2.78 Å, 9 O at 2.81–3.54 Å
K ×2; neighbours 1 F at 2.73 Å, 6 O at 2.82–3.15 Å
Eu ×4; neighbours 2 F at 2.24–2.27 Å, 4 O at 2.24–2.29 Å
Si ×4; neighbours 4 O at 1.58–1.64 Å
Si ×4; neighbours 4 O at 1.58–1.64 Å
Si ×4; neighbours 4 O at 1.57–1.64 Å
Si ×4; neighbours 4 O at 1.58–1.64 Å
O ×4; neighbours 1 Si at 1.58 Å, 1 Eu at 2.26 Å, 2 K at 2.79–2.95 Å
O ×4; neighbours 1 Si at 1.58 Å, 1 Eu at 2.29 Å, 2 K at 2.82–3.15 Å
O ×4; neighbours 1 Si at 1.58 Å, 1 Eu at 2.29 Å, 2 K at 2.81–2.90 Å
O ×4; neighbours 1 Si at 1.57 Å, 1 Eu at 2.24 Å, 2 K at 3.17–3.24 Å
O ×2; neighbours 2 Si at 1.64 Å, 1 K at 2.80 Å
O ×4; neighbours 2 Si at 1.63 Å, 1 K at 2.94 Å
O ×4; neighbours 2 Si at 1.64 Å, 2 K at 2.78–3.32 Å
O ×4; neighbours 2 Si at 1.63 Å, 2 K at 2.78–3.44 Å
O ×2; neighbours 2 Si at 1.63 Å, 1 K at 3.54 Å
O ×4; neighbours 2 Si at 1.63 Å, 2 K at 2.81–3.35 Å
O ×2; neighbours 2 Si at 1.62 Å
O ×2; neighbours 2 Si at 1.64 Å, 2 K at 2.87–3.16 Å
F ×2; neighbours 2 Eu at 2.24 Å, 1 K at 2.73 Å
F ×2; neighbours 2 Eu at 2.27 Å, 2 K at 2.78–2.88 Å
Volume 267.3 Å³ per formula unit, formation energy −1322 kcal/mol

### Na3Sc2P3O12
Space group Cc (No. 9), 240 atoms in the conventional cell
Cell: a = 15.471 Å, b = 8.915 Å, c = 21.860 Å, β = 90.33 °
Na ×4; neighbours 6 O at 2.40–2.50 Å
Na ×4; neighbours 6 O at 2.30–2.70 Å
Na ×4; neighbours 6 O at 2.42–2.49 Å
Na ×4; neighbours 8 O at 2.41–3.04 Å
Na ×4; neighbours 8 O at 2.37–2.95 Å
Na ×4; neighbours 8 O at 2.42–2.96 Å
Na ×4; neighbours 8 O at 2.39–2.93 Å
Na ×4; neighbours 7 O at 2.41–2.93 Å
Na ×4; neighbours 8 O at 2.41–2.85 Å
Sc ×4; neighbours 6 O at 2.00–2.15 Å
Sc ×4; neighbours 6 O at 1.98–2.15 Å
Sc ×4; neighbours 6 O at 2.00–2.16 Å
Sc ×4; neighbours 6 O at 1.99–2.15 Å
Sc ×4; neighbours 6 O at 2.01–2.15 Å
Sc ×4; neighbours 6 O at 2.01–2.13 Å
P ×4; neighbours 4 O at 1.53–1.54 Å
P ×4; neighbours 4 O at 1.52–1.54 Å
P ×4; neighbours 4 O at 1.53 Å
P ×4; neighbours 4 O at 1.53 Å
P ×4; neighbours 4 O at 1.52–1.55 Å
P ×4; neighbours 4 O at 1.52–1.54 Å
P ×4; neighbours 4 O at 1.53–1.54 Å
P ×4; neighbours 4 O at 1.53–1.55 Å
P ×4; neighbours 4 O at 1.53 Å
O ×4; neighbours 1 P at 1.53 Å, 1 Sc at 2.06 Å, 2 Na at 2.56–2.95 Å
O ×4; neighbours 1 P at 1.52 Å, 1 Sc at 2.00 Å
O ×4; neighbours 1 P at 1.54 Å, 1 Sc at 2.09 Å, 2 Na at 2.72–2.82 Å
O ×4; neighbours 1 P at 1.54 Å, 1 Sc at 2.08 Å, 2 Na at 2.59–2.94 Å
O ×4; neighbours 1 P at 1.52 Å, 1 Sc at 1.98 Å, 1 Na at 3.04 Å
O ×4; neighbours 1 P at 1.53 Å, 1 Sc at 2.08 Å, 1 Na at 2.52 Å
O ×4; neighbours 1 P at 1.54 Å, 1 Sc at 2.07 Å, 2 Na at 2.77–2.87 Å
O ×4; neighbours 1 P at 1.52 Å, 1 Sc at 2.00 Å, 1 Na at 2.92 Å
O ×4; neighbours 1 P at 1.53 Å, 1 Sc at 2.08 Å, 1 Na at 2.37 Å
O ×4; neighbours 1 P at 1.52 Å, 1 Sc at 1.99 Å, 1 Na at 2.96 Å
O ×4; neighbours 1 P at 1.53 Å, 1 Sc at 2.08 Å, 1 Na at 2.46 Å
O ×4; neighbours 1 P at 1.54 Å, 1 Sc at 2.08 Å, 2 Na at 2.57–2.93 Å
O ×4; neighbours 1 P at 1.53 Å, 1 Sc at 2.01 Å, 1 Na at 2.81 Å
O ×4; neighbours 1 P at 1.53 Å, 1 Sc at 2.07 Å, 1 Na at 2.58 Å
O ×4; neighbours 1 P at 1.53 Å, 1 Sc at 2.08 Å, 1 Na at 2.42 Å
O ×4; neighbours 1 P at 1.53 Å, 1 Sc at 2.01 Å, 1 Na at 2.85 Å
O ×4; neighbours 1 P at 1.53 Å, 1 Sc at 2.08 Å, 2 Na at 2.50–2.93 Å
O ×4; neighbours 1 P at 1.53 Å, 1 Sc at 2.07 Å, 1 Na at 2.38 Å
O ×4; neighbours 1 P at 1.53 Å, 1 Sc at 2.11 Å, 2 Na at 2.41–2.43 Å
O ×4; neighbours 1 P at 1.53 Å, 1 Sc at 2.10 Å, 2 Na at 2.41–2.45 Å
O ×4; neighbours 1 P at 1.54 Å, 1 Sc at 2.15 Å, 3 Na at 2.46–2.51 Å
O ×4; neighbours 1 P at 1.53 Å, 1 Sc at 2.11 Å, 2 Na at 2.39–2.49 Å
O ×4; neighbours 1 P at 1.53 Å, 1 Sc at 2.09 Å, 2 Na at 2.40–2.42 Å
O ×4; neighbours 1 P at 1.54 Å, 1 Sc at 2.15 Å, 3 Na at 2.45–2.53 Å
O ×4; neighbours 1 P at 1.53 Å, 1 Sc at 2.12 Å, 2 Na at 2.41–2.54 Å
O ×4; neighbours 1 P at 1.53 Å, 1 Sc at 2.09 Å, 2 Na at 2.30–2.44 Å
O ×4; neighbours 1 P at 1.54 Å, 1 Sc at 2.16 Å, 3 Na at 2.46–2.70 Å
O ×4; neighbours 1 P at 1.53 Å, 1 Sc at 2.10 Å, 2 Na at 2.43–2.45 Å
O ×4; neighbours 1 P at 1.55 Å, 1 Sc at 2.15 Å, 3 Na at 2.45–2.66 Å
O ×4; neighbours 1 P at 1.53 Å, 1 Sc at 2.13 Å, 2 Na at 2.34–2.45 Å
O ×4; neighbours 1 P at 1.53 Å, 1 Sc at 2.09 Å, 2 Na at 2.41–2.44 Å
O ×4; neighbours 1 P at 1.55 Å, 1 Sc at 2.15 Å, 3 Na at 2.41–2.55 Å
O ×4; neighbours 1 P at 1.53 Å, 1 Sc at 2.11 Å, 2 Na at 2.45–2.47 Å
O ×4; neighbours 1 P at 1.53 Å, 1 Sc at 2.11 Å, 2 Na at 2.43–2.46 Å
O ×4; neighbours 1 P at 1.54 Å, 1 Sc at 2.13 Å, 3 Na at 2.42–2.56 Å
O ×4; neighbours 1 P at 1.53 Å, 1 Sc at 2.11 Å, 2 Na at 2.45–2.49 Å
Volume 251.2 Å³ per formula unit, formation energy −1388 kcal/mol

### LiGaCl4
Space group P2_1/c (No. 14), 24 atoms in the conventional cell
Cell: a = 6.948 Å, b = 6.326 Å, c = 12.691 Å, β = 93.11 °
Li ×4; neighbours 6 Cl at 2.45–2.70 Å
Ga ×4; neighbours 4 Cl at 2.16–2.20 Å
Cl ×4; neighbours 1 Ga at 2.17 Å, 1 Li at 2.45 Å
Cl ×4; neighbours 1 Ga at 2.20 Å, 2 Li at 2.65–2.70 Å
Cl ×4; neighbours 1 Ga at 2.20 Å, 2 Li at 2.54–2.67 Å
Cl ×4; neighbours 1 Ga at 2.16 Å, 1 Li at 2.49 Å
Volume 139.3 Å³ per formula unit, formation energy −229 kcal/mol

* * *

Crystal structures (±5 kJ/mol per atom)

### MgMn3SnO8
Space group C2/m (No. 12), 26 atoms in the conventional cell
Cell: a = 10.402 Å, b = 5.785 Å, c = 5.885 Å, β = 122.90 °
Mg ×2 at 0.0000 0.0000 0.5000
Mn ×4 at 0.7500 0.2500 0.5000
Mn ×2 at 0.0000 0.5000 0.5000
Sn ×2 at 0.5000 0.0000 0.0000
O ×4 at 0.7813 0.5000 0.3177
O ×8 at 0.9983 0.2703 0.7296
O ×4 at 0.7579 0.5000 0.7269
Volume 148.7 Å³ per formula unit, formation energy -2529 kJ/mol

---

### ScRh3
Space group Pm-3m (No. 221), 4 atoms in the conventional cell
Cell: a = 3.883 Å
Sc ×1 at 0.0000 0.0000 0.0000
Rh ×3 at 0.5000 0.5000 0.0000
Volume 58.5 Å³ per formula unit, formation energy -233 kJ/mol
Same arrangement of atoms: EuNi3, HfAl3, SmTm3, RbNp3

---

### CaP4Br12O4
Space group P1 (No. 1), 21 atoms in the conventional cell
Cell: a = 5.424 Å, b = 10.609 Å, c = 10.890 Å, α = 96.50 °, β = 96.02 °, γ = 91.43 °
Ca ×1 at 0.5444 0.0725 0.3265
P ×1 at 0.3932 0.3763 0.2235
P ×1 at 0.5607 0.6385 0.7413
P ×1 at 0.8560 0.1196 0.7506
P ×1 at 0.0991 0.8032 0.2311
Br ×1 at 0.7852 0.5808 0.5916
Br ×1 at 0.0545 0.1157 0.3887
Br ×1 at 0.4563 0.8173 0.3915
Br ×1 at 0.6654 0.0761 0.9066
Br ×1 at 0.2000 0.4591 0.3735
Br ×1 at 0.8284 0.6810 0.9030
Br ×1 at 0.3698 0.4650 0.7716
Br ×1 at 0.5410 0.1502 0.6151
Br ×1 at 0.0130 0.9437 0.6864
Br ×1 at 0.1317 0.3237 0.0633
Br ×1 at 0.3320 0.9317 0.0974
Br ×1 at 0.6279 0.5236 0.1763
O ×1 at 0.3968 0.7410 0.7143
O ×1 at 0.0307 0.2286 0.7782
O ×1 at 0.5346 0.2665 0.2592
O ×1 at 0.0897 0.6735 0.1668
Volume 618.7 Å³ per formula unit, formation energy -2147 kJ/mol

---

### Mg2InTi3S8
Space group R-3m (No. 166), 42 atoms in the conventional cell
Cell: a = 7.284 Å, c = 18.519 Å
Mg ×6 at 0.6667 0.3333 0.2058
Ti ×9 at 0.5000 0.0000 0.0000
In ×3 at 0.3333 0.6667 0.1667
S ×6 at 0.6667 0.3333 0.0743
S ×18 at 0.1759 0.3517 0.0768
Volume 283.6 Å³ per formula unit, formation energy -1891 kJ/mol
Same arrangement of atoms: Li2NiMn3O8, Li2Co3MnO8, Mg2Mn3WS8, Mg2SmTi3S8